Relaxed crystal structure (computed, ±0.03 eV/atom)

MgCoF6
Space group R-3 (No. 148), 24 atoms in the conventional cell
Cell: a = 4.852 Å, c = 12.928 Å
Mg ×3 at 0.3333 0.6667 0.1667; neighbours 6 F at 1.98 Å
Co ×3 at 0.0000 0.0000 0.0000; neighbours 6 F at 1.77 Å
F ×18 at 0.9768 0.3580 0.2544; neighbours 1 Co at 1.77 Å, 1 Mg at 1.98 Å
Volume 87.8 Å³ per formula unit, formation energy -2.429 eV/atom